## Crystal structure (calculated, ±0.7 kcal/mol per atom)

### Na2FeSO4F3
Space group P2_1/m (No. 11), 22 atoms in the conventional cell
Cell: a = 5.642 Å, b = 7.333 Å, c = 6.876 Å, β = 110.20 °
Na ×2 at 0.5000 0.0000 0.0000; neighbours 2 F at 2.25 Å, 4 O at 2.44 Å
Na ×2 at 0.5660 0.7500 0.5981; neighbours 5 F at 2.24–2.70 Å, 1 O at 2.47 Å
Fe ×2 at 0.0000 0.0000 0.5000; neighbours 4 F at 1.89–1.95 Å, 2 O at 1.98 Å
S ×2 at 0.0371 0.7500 0.1200; neighbours 4 O at 1.44–1.50 Å
O ×2 at 0.7752 0.7500 0.9785; neighbours 1 S at 1.46 Å, 3 Na at 2.44–2.47 Å
O ×2 at 0.2219 0.7500 0.0179; neighbours 1 S at 1.44 Å, 2 Na at 2.44 Å
O ×4 at 0.0804 0.9144 0.2566; neighbours 1 S at 1.50 Å, 1 Fe at 1.98 Å
F ×2 at 0.9533 0.7500 0.5754; neighbours 2 Fe at 1.95 Å, 1 Na at 2.24 Å
F ×4 at 0.6490 0.0081 0.3490; neighbours 1 Fe at 1.89 Å, 3 Na at 2.25–2.70 Å
Volume 133.5 Å³ per formula unit, formation energy −579 kcal/mol